Relaxed crystal structures (calculated, from a machine-learned potential, ±1.2 kcal/mol per atom)

### Ta2Pd3Te5
Space group Pnma (No. 62), 40 atoms in the conventional cell
Cell: a = 13.889 Å, b = 3.689 Å, c = 18.553 Å
Ta ×4 at 0.7517 0.2500 0.9169; neighbours 5 Pd at 2.80–2.98 Å, 5 Te at 2.81–2.84 Å, 2 Ta at 3.69 Å
Ta ×4 at 0.7579 0.2500 0.1669; neighbours 5 Te at 2.81–2.84 Å, 5 Pd at 2.83–2.98 Å, 2 Ta at 3.69 Å
Te ×4 at 0.6040 0.2500 0.7208; neighbours 3 Pd at 2.71–3.00 Å, 2 Ta at 2.84 Å
Te ×4 at 0.8885 0.7500 0.8609; neighbours 3 Pd at 2.71–3.04 Å, 2 Ta at 2.84 Å
Te ×4 at 0.8945 0.2500 0.6459; neighbours 2 Pd at 2.61–2.63 Å, 2 Ta at 2.83 Å
Te ×4 at 0.6306 0.7500 0.5404; neighbours 2 Pd at 2.65 Å, 2 Ta at 2.81 Å
Te ×4 at 0.8996 0.2500 0.4411; neighbours 2 Pd at 2.62–2.64 Å, 2 Ta at 2.83 Å
Pd ×4 at 0.8202 0.2500 0.3119; neighbours 4 Te at 2.64–3.04 Å, 2 Pd at 2.68 Å, 3 Ta at 2.83–2.86 Å
Pd ×4 at 0.8089 0.2500 0.7724; neighbours 4 Te at 2.63–3.00 Å, 2 Pd at 2.68 Å, 3 Ta at 2.80–2.84 Å
Pd ×4 at 0.7674 0.2500 0.5419; neighbours 4 Te at 2.61–2.65 Å, 4 Ta at 2.98 Å
Volume 237.7 Å³ per formula unit, formation energy -112 kcal/mol

---

### Ta4Pd3Te16
Space group C2/m (No. 12), 46 atoms in the conventional cell
Cell: a = 21.312 Å, b = 3.730 Å, c = 17.572 Å, β = 120.19 °
Ta ×4 at 0.9172 0.0000 0.1509; neighbours 8 Te at 2.83–2.92 Å, 2 Ta at 3.73 Å
Ta ×4 at 0.7916 0.0000 0.4169; neighbours 6 Te at 2.65–2.89 Å, 2 Pd at 3.08 Å, 2 Ta at 3.73 Å
Te ×4 at 0.8769 0.5000 0.0126; neighbours 1 Pd at 2.74 Å, 2 Ta at 2.83 Å, 1 Te at 3.10 Å
Te ×4 at 0.0416 0.0000 0.1243; neighbours 2 Pd at 2.66 Å, 1 Ta at 2.92 Å
Te ×4 at 0.0218 0.5000 0.2689; neighbours 2 Ta at 2.85 Å, 2 Te at 3.21 Å
Te ×4 at 0.9254 0.0000 0.3193; neighbours 2 Pd at 2.71 Å, 1 Ta at 2.87 Å, 2 Te at 3.21 Å
Te ×4 at 0.8101 0.5000 0.1339; neighbours 1 Pd at 2.83 Å, 2 Ta at 2.84 Å, 1 Te at 3.10 Å
Te ×4 at 0.7198 0.0000 0.2424; neighbours 1 Ta at 2.65 Å, 2 Pd at 2.73 Å
Te ×4 at 0.9018 0.5000 0.4842; neighbours 1 Pd at 2.73 Å, 2 Ta at 2.76 Å
Te ×4 at 0.8115 0.0000 0.5923; neighbours 3 Ta at 2.82–2.89 Å
Pd ×2 at 0.0000 0.5000 0.0000; neighbours 6 Te at 2.66–2.74 Å
Pd ×4 at 0.8276 0.5000 0.3045; neighbours 6 Te at 2.71–2.83 Å, 2 Ta at 3.08 Å
Volume 603.6 Å³ per formula unit, formation energy -215 kcal/mol

---

### TbPd
Space group Cmcm (No. 63), 8 atoms in the conventional cell
Cell: a = 3.700 Å, b = 10.528 Å, c = 4.506 Å
Tb ×4 at 0.5000 0.6382 0.7500; neighbours 7 Pd at 2.91–2.99 Å, 10 Tb at 3.68–4.51 Å
Pd ×4 at 0.5000 0.9145 0.7500; neighbours 2 Pd at 2.88 Å, 7 Tb at 2.91–2.99 Å
Volume 43.9 Å³ per formula unit, formation energy -42 kcal/mol

---

### TbPd2
Space group I4/mmm (No. 139), 6 atoms in the conventional cell
Cell: a = 3.862 Å, c = 8.448 Å
Tb ×2 at 0.0000 0.0000 0.0000; neighbours 8 Pd at 2.86 Å, 4 Tb at 3.86 Å
Pd ×4 at 0.0000 0.5000 0.2500; neighbours 4 Pd at 2.73 Å, 4 Tb at 2.86 Å
Volume 63.0 Å³ per formula unit, formation energy -41 kcal/mol
Same arrangement of atoms: CePd2, YPd2, ErPd2, HoPd2

---

### TbPd
Space group Pnma (No. 62), 8 atoms in the conventional cell
Cell: a = 6.983 Å, b = 4.515 Å, c = 5.558 Å
Tb ×4 at 0.1828 0.2500 0.3568; neighbours 7 Pd at 2.90–3.00 Å, 10 Tb at 3.69–4.52 Å
Pd ×4 at 0.0411 0.2500 0.8476; neighbours 2 Pd at 2.88 Å, 7 Tb at 2.90–3.00 Å
Volume 43.8 Å³ per formula unit, formation energy -42 kcal/mol

---

### TbPdTl
Space group P-62m (No. 189), 9 atoms in the conventional cell
Cell: a = 7.721 Å, c = 3.769 Å
Tb ×3 at 0.5985 0.0000 0.0000; neighbours 5 Pd at 3.02–3.10 Å, 6 Tl at 3.18–3.32 Å, 6 Tb at 3.77–4.08 Å
Tl ×3 at 0.2673 0.0000 0.5000; neighbours 4 Pd at 2.79–2.86 Å, 6 Tb at 3.18–3.32 Å, 2 Tl at 3.57 Å
Pd ×1 at 0.0000 0.0000 0.0000; neighbours 6 Tl at 2.79 Å, 3 Tb at 3.10 Å
Pd ×2 at 0.3333 0.6667 0.5000; neighbours 3 Tl at 2.86 Å, 6 Tb at 3.02 Å
Volume 64.9 Å³ per formula unit, formation energy -56 kcal/mol
Same arrangement of atoms: ScPtIn, TbPdIn, DyPdPb, SmPdPb

Relaxed crystal structures (±0.05 eV per atom)

### YbTbPd2
Space group Fm-3m (No. 225), 16 atoms in the conventional cell
Cell: a = 6.929 Å
Tb ×4 at 0.0000 0.0000 0.0000; neighbours 8 Pd at 3.00 Å, 6 Yb at 3.46 Å
Yb ×4 at 0.5000 0.0000 0.0000; neighbours 8 Pd at 3.00 Å, 6 Tb at 3.46 Å
Pd ×8 at 0.7500 0.7500 0.7500; neighbours 4 Tb at 3.00 Å, 4 Yb at 3.00 Å, 6 Pd at 3.46 Å
Volume 83.2 Å³ per formula unit, formation energy -3.29 eV per formula unit
Same arrangement of atoms: VMnRu2, CaPd2In, ScAu2In, LiPtAl2

---

### TbPdZn
Space group P-62m (No. 189), 9 atoms in the conventional cell
Cell: a = 7.219 Å, c = 3.872 Å
Tb ×3 at 0.0000 0.4079 0.0000; neighbours 5 Pd at 2.92–2.94 Å, 6 Zn at 3.15–3.22 Å, 6 Tb at 3.79–3.87 Å
Zn ×3 at 0.0000 0.7519 0.5000; neighbours 4 Pd at 2.64–2.77 Å, 6 Tb at 3.15–3.22 Å
Pd ×1 at 0.0000 0.0000 0.0000; neighbours 6 Zn at 2.64 Å, 3 Tb at 2.94 Å
Pd ×2 at 0.3333 0.6667 0.5000; neighbours 3 Zn at 2.77 Å, 6 Tb at 2.92 Å
Volume 58.3 Å³ per formula unit, formation energy -2.28 eV per formula unit
Same arrangement of atoms: TmPdZn

---

### Ti2TcPd
Space group Fm-3m (No. 225), 16 atoms in the conventional cell
Cell: a = 6.212 Å
Ti ×8 at 0.7500 0.2500 0.2500; neighbours 4 Pd at 2.69 Å, 4 Tc at 2.69 Å, 6 Ti at 3.11 Å
Tc ×4 at 0.5000 0.0000 0.0000; neighbours 8 Ti at 2.69 Å, 6 Pd at 3.11 Å
Pd ×4 at 0.0000 0.0000 0.0000; neighbours 8 Ti at 2.69 Å, 6 Tc at 3.11 Å
Volume 59.9 Å³ per formula unit, formation energy -2.18 eV per formula unit
Same arrangement of atoms: NaCa2Rh, Dy2OsAg, ScPt2Ga, Ho2OsAu

---

### Y2TcPd
Space group Fm-3m (No. 225), 16 atoms in the conventional cell
Cell: a = 6.865 Å
Y ×8 at 0.7500 0.7500 0.7500; neighbours 4 Pd at 2.97 Å, 4 Tc at 2.97 Å, 6 Y at 3.43 Å
Tc ×4 at 0.0000 0.0000 0.5000; neighbours 8 Y at 2.97 Å, 6 Pd at 3.43 Å
Pd ×4 at 0.0000 0.0000 0.0000; neighbours 8 Y at 2.97 Å, 6 Tc at 3.43 Å
Volume 80.9 Å³ per formula unit, formation energy -1.38 eV per formula unit
Same arrangement of atoms: Hf2FeRh, V2CrFe, CoIrGa2, Mn2ReCo